Cs2AAlCl6 in Fm-3m (No. 225): A = Na, K and Rb (computed, from a machine-learned potential, ±0.03 eV/atom)

Cs2NaAlCl6: a 10.159 Å; formation energy from the elements -2.173 eV/atom. Cs2KAlCl6: a 10.501 Å; formation energy from the elements -2.191 eV/atom. Cs2RbAlCl6: a 10.693 Å; formation energy from the elements -2.174 eV/atom.


L2AgAsCl6 in Fm-3m (No. 225): L = K, Rb and Cs (±0.7 kcal/mol per atom)

| compound | a (Å) | L–Cl distance (Å) | formation energy (kcal/mol) |
| --- | --- | --- | --- |
| K2AgAsCl6 | 10.183 | 3.60 | -303 |
| Rb2AgAsCl6 | 10.234 | 3.62 | -315 |
| Cs2AgAsCl6 | 10.318 | 3.65 | -328 |